Crystal structures (calculated, ±0.05 eV/atom)

### Sb2PS2O13
Space group P1 (No. 1), 36 atoms in the conventional cell
Cell: a = 5.042 Å, b = 8.109 Å, c = 12.703 Å, α = 79.88 °, β = 85.15 °, γ = 84.34 °
Sb ×1 at 0.2920 0.2569 0.4681
Sb ×1 at 0.6746 0.7682 0.5540
Sb ×1 at 0.2993 0.1786 0.8317
Sb ×1 at 0.7400 0.8178 0.1663
P ×1 at 0.2008 0.5203 0.6529
P ×1 at 0.7591 0.5045 0.3665
S ×1 at 0.7969 0.0980 0.6611
S ×1 at 0.1796 0.9457 0.3102
S ×1 at 0.7521 0.1424 0.9783
S ×1 at 0.2860 0.7976 0.0165
O ×1 at 0.3655 0.6728 0.6426
O ×1 at 0.5839 0.3600 0.3706
O ×1 at 0.9104 0.5834 0.6312
O ×1 at 0.0460 0.4436 0.3901
O ×1 at 0.2046 0.4210 0.7670
O ×1 at 0.7611 0.5952 0.2492
O ×1 at 0.6536 0.2191 0.7285
O ×1 at 0.3816 0.8468 0.2449
O ×1 at 0.7180 0.0590 0.0987
O ×1 at 0.2808 0.7408 0.9182
O ×1 at 0.7876 0.0092 0.9158
O ×1 at 0.2646 0.9738 0.0205
O ×1 at 0.0842 0.1057 0.6676
O ×1 at 0.9089 0.8990 0.2808
O ×1 at 0.5026 0.2528 0.9521
O ×1 at 0.5471 0.7207 0.0676
O ×1 at 0.3166 0.4113 0.5715
O ×1 at 0.6408 0.6239 0.4407
O ×1 at 0.7330 0.1571 0.5487
O ×1 at 0.1932 0.8779 0.4223
O ×1 at 0.9669 0.2512 0.9673
O ×1 at 0.0678 0.7216 0.0975
O ×1 at 0.7103 0.9295 0.6995
O ×1 at 0.2006 0.1220 0.2807
O ×1 at 0.7584 0.5864 0.8688
O ×1 at 0.4316 0.3860 0.1515
Volume 253.8 Å³ per formula unit, formation energy -1.413 eV/atom

---

### GaBi
Space group F-43m (No. 216), 8 atoms in the conventional cell
Cell: a = 6.300 Å
Ga ×4 at 0.5000 0.5000 0.0000
Bi ×4 at 0.7500 0.7500 0.2500
Volume 62.5 Å³ per formula unit, formation energy 0.010 eV/atom

---

### Ti2CrIr
Space group Fm-3m (No. 225), 16 atoms in the conventional cell
Cell: a = 6.123 Å
Ti ×8 at 0.2500 0.7500 0.7500
Cr ×4 at 0.5000 0.5000 0.5000
Ir ×4 at 0.0000 0.0000 0.0000
Volume 57.4 Å³ per formula unit, formation energy -0.535 eV/atom